Sulfides of Eu (calculated, machine-learned potential, ±3 kJ/mol per atom of the compound)

compound,S per Eu,formation energy per Eu (kJ/mol),formation energy per S (kJ/mol)
EuS,1.00,-478,-478
Eu3S4,1.33,-489,-367
Eu2S3,1.50,-485,-324
EuS2,2.00,-497,-249

3 EuS + S -> Eu3S4: -33 ± 20 kJ/mol, or -33 per S

---

Nitrides of Fe (±1.2 kcal/mol per atom of the compound)

compound: Fe8N, Fe4N, Fe3N, Fe8N3
N per Fe: 0.12, 0.25, 0.33, 0.38
formation energy per Fe (kcal/mol): 0, 0, 0, 0
formation energy per N (kcal/mol): -2, -2, -1, 1

2 Fe8N + N2 -> 4 Fe4N: -2 ± 40 kcal/mol, or -1 per N
16 Fe3N + N2 → 6 Fe8N3: 20 ± 80 kcal/mol, or 10 per N